Relaxed crystal structures (computed, from a machine-learned potential, ±0.05 eV/atom)

C3N
Space group P1 (No. 1), 32 atoms in the conventional cell
Cell: a = 6.973 Å, b = 7.554 Å, c = 9.632 Å, α = 80.35 °, β = 86.90 °, γ = 67.94 °
C ×1 at 0.3279 0.6621 0.4497; neighbours 1 C at 1.21 Å, 1 N at 1.30 Å
C ×1 at 0.0659 0.7914 0.6404; neighbours 2 C at 1.22–1.35 Å
C ×1 at 0.5706 0.4852 0.2765; neighbours 1 N at 1.18 Å
C ×1 at 0.1974 0.7308 0.5346; neighbours 2 C at 1.21–1.35 Å
C ×1 at 0.6498 0.6294 0.8795; neighbours 3 N at 1.26–1.39 Å
C ×1 at 0.6140 0.1676 0.5629; neighbours 2 N at 1.16–1.31 Å
C ×1 at 0.6408 0.2896 0.9485; neighbours 1 N at 1.17 Å
C ×1 at 0.5324 0.9674 0.4119; neighbours 1 N at 1.18 Å
C ×1 at 0.0310 0.8376 0.1907; neighbours 3 C at 1.46–1.53 Å, 1 N at 1.47 Å
C ×1 at 0.1296 0.8404 0.9485; neighbours 2 C at 1.37–1.49 Å, 1 N at 1.40 Å
C ×1 at 0.2158 0.9674 0.0859; neighbours 2 C at 1.40–1.51 Å, 1 N at 1.44 Å
C ×1 at 0.8200 0.7719 0.0061; neighbours 1 N at 1.29 Å, 2 C at 1.47 Å
C ×1 at 0.0162 0.3957 0.4601; neighbours 2 C at 1.34–1.43 Å, 1 N at 1.38 Å
C ×1 at 0.1099 0.2536 0.7008; neighbours 1 N at 1.24 Å, 1 C at 1.28 Å
C ×1 at 0.0470 0.2366 0.3882; neighbours 2 C at 1.22–1.43 Å
C ×1 at 0.9544 0.5664 0.3740; neighbours 2 C at 1.30–1.34 Å
C ×1 at 0.8422 0.8246 0.1429; neighbours 3 C at 1.39–1.47 Å
C ×1 at 0.1974 0.0086 0.9270; neighbours 3 C at 1.32–1.51 Å
C ×1 at 0.0889 0.0093 0.2037; neighbours 3 C at 1.39–1.52 Å
C ×1 at 0.9663 0.8093 0.8984; neighbours 3 C at 1.37–1.48 Å
C ×1 at 0.1706 0.1547 0.8228; neighbours 2 C at 1.28–1.32 Å
C ×1 at 0.9234 0.7080 0.2702; neighbours 3 C at 1.30–1.53 Å
C ×1 at 0.9730 0.8132 0.7516; neighbours 2 C at 1.22–1.41 Å
C ×1 at 0.0514 0.1377 0.2989; neighbours 2 C at 1.22–1.39 Å
N ×1 at 0.1989 0.7825 0.0882; neighbours 3 C at 1.40–1.47 Å
N ×1 at 0.6135 0.7216 0.7554; neighbours 1 C at 1.26 Å
N ×1 at 0.0517 0.3880 0.6008; neighbours 2 C at 1.24–1.38 Å
N ×1 at 0.4571 0.5753 0.3574; neighbours 2 C at 1.18–1.30 Å
N ×1 at 0.6403 0.4464 0.9139; neighbours 2 C at 1.17–1.39 Å
N ×1 at 0.5720 0.0616 0.4838; neighbours 2 C at 1.18–1.31 Å
N ×1 at 0.6807 0.7005 0.9972; neighbours 2 C at 1.29–1.39 Å
N ×1 at 0.6497 0.2659 0.6297; neighbours 1 C at 1.16 Å
Volume 57.9 Å³ per formula unit, formation energy 1.164 eV/atom

---

K3Al4P2O8F9
Space group P2_1/m (No. 11), 52 atoms in the conventional cell
Cell: a = 6.685 Å, b = 13.824 Å, c = 7.232 Å, β = 105.83 °
K ×4 at 0.3130 0.5102 0.7091; neighbours 6 F at 2.63–3.36 Å, 6 O at 2.83–3.35 Å
K ×2 at 0.5798 0.7500 0.0427; neighbours 7 F at 2.69–3.21 Å, 4 O at 2.77–3.12 Å
Al ×4 at 0.8271 0.3774 0.8184; neighbours 4 F at 1.76–1.87 Å, 2 O at 1.84 Å
Al ×2 at 0.4740 0.2500 0.4484; neighbours 4 F at 1.79–1.82 Å, 2 O at 1.83 Å
Al ×2 at 0.9836 0.2500 0.4614; neighbours 4 F at 1.80–1.83 Å, 2 O at 1.81 Å
P ×4 at 0.1543 0.1014 0.2147; neighbours 4 O at 1.52 Å
O ×4 at 0.6354 0.8461 0.7244; neighbours 1 P at 1.54 Å, 1 Al at 1.83 Å, 2 K at 2.77–2.91 Å
O ×4 at 0.0788 0.1032 0.9957; neighbours 1 P at 1.53 Å, 1 Al at 1.84 Å, 2 K at 3.12–3.31 Å
O ×4 at 0.0021 0.6503 0.6973; neighbours 1 P at 1.52 Å, 1 Al at 1.81 Å, 1 K at 2.83 Å
O ×4 at 0.8137 0.0020 0.7083; neighbours 1 P at 1.53 Å, 1 Al at 1.84 Å, 3 K at 2.91–3.35 Å
F ×2 at 0.7049 0.2500 0.3680; neighbours 2 Al at 1.79 Å, 3 K at 3.06–3.36 Å
F ×4 at 0.6544 0.0921 0.9553; neighbours 1 Al at 1.76 Å, 3 K at 2.63–2.86 Å
F ×4 at 0.5909 0.1569 0.6228; neighbours 2 Al at 1.82–1.87 Å, 3 K at 3.13–3.34 Å
F ×2 at 0.8240 0.2500 0.8919; neighbours 2 Al at 1.84 Å, 1 K at 2.86 Å
F ×2 at 0.2647 0.2500 0.5638; neighbours 2 Al at 1.81 Å, 1 K at 2.75 Å
F ×4 at 0.0276 0.6615 0.3532; neighbours 2 Al at 1.83–1.85 Å, 1 K at 3.23 Å
Volume 321.5 Å³ per formula unit, formation energy −3.379 eV/atom

---

YSn3
Space group Pm-3m (No. 221), 4 atoms in the conventional cell
Cell: a = 4.644 Å
Y ×1 at 0.5000 0.5000 0.5000; neighbours 12 Sn at 3.28 Å, 6 Y at 4.64 Å
Sn ×3 at 0.0000 0.0000 0.5000; neighbours 4 Y at 3.28 Å, 8 Sn at 3.28 Å
Volume 100.1 Å³ per formula unit, formation energy −0.494 eV/atom
Same arrangement of atoms: NaCu3, LuMn3, PaRh3, NbNi3

---

Be2P3NO10
Space group Cc (No. 9), 64 atoms in the conventional cell
Cell: a = 12.700 Å, b = 7.977 Å, c = 9.204 Å, β = 121.45 °
Be ×4 at 0.2526 0.4811 0.4315; neighbours 4 O at 1.55–1.82 Å
Be ×4 at 0.7454 0.4861 0.0433; neighbours 4 O at 1.58–1.68 Å
P ×4 at 0.1807 0.1855 0.2442; neighbours 4 O at 1.49–1.64 Å
P ×4 at 0.8314 0.2043 0.2683; neighbours 4 O at 1.47–1.67 Å
P ×4 at 0.0049 0.4076 0.2476; neighbours 4 O at 1.48–1.62 Å
N ×4 at 0.4316 0.4251 0.2567; neighbours 1 O at 1.37 Å
O ×4 at 0.1929 0.1372 0.0973; neighbours 1 P at 1.49 Å, 1 Be at 1.58 Å
O ×4 at 0.3186 0.6375 0.4077; neighbours 1 P at 1.47 Å, 1 Be at 1.58 Å
O ×4 at 0.2723 0.3184 0.3568; neighbours 1 P at 1.51 Å, 1 Be at 1.55 Å
O ×4 at 0.7340 0.3088 0.1332; neighbours 1 P at 1.47 Å, 1 Be at 1.68 Å
O ×4 at 0.1749 0.0409 0.3441; neighbours 1 P at 1.50 Å, 1 Be at 1.58 Å
O ×4 at 0.3422 0.5422 0.1625; neighbours 1 N at 1.37 Å, 1 P at 1.67 Å, 1 Be at 1.82 Å
O ×4 at 0.0465 0.2802 0.1571; neighbours 2 P at 1.57–1.64 Å
O ×4 at 0.9622 0.2879 0.3496; neighbours 2 P at 1.57–1.62 Å
O ×4 at 0.1135 0.5042 0.3800; neighbours 1 P at 1.49 Å, 1 Be at 1.58 Å
O ×4 at 0.8956 0.5034 0.1200; neighbours 1 P at 1.48 Å, 1 Be at 1.66 Å
Volume 198.9 Å³ per formula unit, formation energy −2.166 eV/atom

---

Ce2Si2O7
Space group P2_1/c (No. 14), 44 atoms in the conventional cell
Cell: a = 5.391 Å, b = 8.672 Å, c = 14.059 Å, β = 112.21 °
Ce ×4 at 0.6513 0.3943 0.9103; neighbours 8 O at 2.27–2.65 Å
Ce ×4 at 0.9774 0.1930 0.7310; neighbours 8 O at 2.39–2.81 Å
Si ×4 at 0.5896 0.9958 0.8206; neighbours 4 O at 1.61–1.63 Å
Si ×4 at 0.7048 0.7532 0.4742; neighbours 4 O at 1.60–1.65 Å
O ×4 at 0.6674 0.5769 0.4344; neighbours 2 Si at 1.61 Å
O ×4 at 0.2463 0.0836 0.2421; neighbours 1 Si at 1.62 Å, 3 Ce at 2.39–2.77 Å
O ×4 at 0.4279 0.8549 0.4214; neighbours 1 Si at 1.65 Å, 3 Ce at 2.45–2.58 Å
O ×4 at 0.2370 0.2619 0.9053; neighbours 1 Si at 1.60 Å, 2 Ce at 2.39–2.49 Å
O ×4 at 0.7282 0.4712 0.7476; neighbours 1 Si at 1.63 Å, 3 Ce at 2.44–2.81 Å
O ×4 at 0.6740 0.1741 0.8260; neighbours 1 Si at 1.61 Å, 2 Ce at 2.27–2.48 Å
O ×4 at 0.0730 0.1546 0.5566; neighbours 1 Si at 1.63 Å, 3 Ce at 2.46–2.71 Å
Volume 152.1 Å³ per formula unit, formation energy −3.585 eV/atom

---

NaAgH2S2O4
Space group Pc (No. 7), 40 atoms in the conventional cell
Cell: a = 7.699 Å, b = 9.079 Å, c = 7.696 Å, β = 96.87 °
Na ×2 at 0.9568 0.0574 0.1702; neighbours 6 O at 2.32–2.78 Å
Na ×2 at 0.4634 0.9875 0.1614; neighbours 6 O at 2.29–2.53 Å
Ag ×2 at 0.0009 0.4482 0.4918; neighbours 3 S at 2.49–2.56 Å, 1 O at 2.60 Å
Ag ×2 at 0.4938 0.5655 0.2015; neighbours 3 S at 2.52–2.60 Å, 1 O at 2.56 Å
H ×2 at 0.1436 0.1758 0.4805; neighbours 1 O at 0.97 Å
H ×2 at 0.2446 0.2212 0.3314; neighbours 1 O at 0.97 Å
H ×2 at 0.6155 0.7945 0.4591; neighbours 1 O at 0.97 Å
H ×2 at 0.7506 0.8004 0.3282; neighbours 1 O at 0.97 Å
S ×2 at 0.6769 0.4209 0.4512; neighbours 1 S at 2.05 Å, 3 Ag at 2.49–2.60 Å
S ×2 at 0.1879 0.5815 0.2864; neighbours 1 S at 2.05 Å, 3 Ag at 2.52–2.56 Å
S ×2 at 0.6659 0.2004 0.3935; neighbours 3 O at 1.45–1.47 Å, 1 S at 2.05 Å
S ×2 at 0.1704 0.7979 0.3592; neighbours 3 O at 1.45–1.47 Å, 1 S at 2.05 Å
O ×2 at 0.7008 0.1810 0.2118; neighbours 1 S at 1.47 Å, 2 Na at 2.32–2.53 Å
O ×2 at 0.4879 0.1506 0.4125; neighbours 1 S at 1.47 Å, 2 Na at 2.32–2.42 Å
O ×2 at 0.7960 0.1272 0.5161; neighbours 1 S at 1.45 Å, 1 Na at 2.32 Å
O ×2 at 0.1990 0.8874 0.2057; neighbours 1 S at 1.47 Å, 2 Na at 2.29–2.41 Å
O ×2 at 0.3041 0.8229 0.5057; neighbours 1 S at 1.45 Å, 1 Na at 2.36 Å
O ×2 at 0.9942 0.8238 0.4057; neighbours 1 S at 1.46 Å, 2 Na at 2.35–2.78 Å
O ×2 at 0.1264 0.2122 0.3609; neighbours 2 H at 0.97 Å, 1 Na at 2.32 Å, 1 Ag at 2.60 Å
O ×2 at 0.6258 0.8050 0.3356; neighbours 2 H at 0.97 Å, 1 Na at 2.39 Å, 1 Ag at 2.56 Å
Volume 133.5 Å³ per formula unit, formation energy −1.238 eV/atom

---

TlCu3Sc2Se5
Space group Cmcm (No. 63), 44 atoms in the conventional cell
Cell: a = 3.944 Å, b = 14.168 Å, c = 16.179 Å
Sc ×8 at 0.5000 0.3089 0.0941; neighbours 6 Se at 2.67–2.76 Å
Tl ×4 at 0.5000 0.4343 0.7500; neighbours 8 Se at 3.25–3.43 Å
Cu ×8 at 0.5000 0.0837 0.0341; neighbours 4 Se at 2.43–2.48 Å
Cu ×4 at 0.5000 0.1534 0.7500; neighbours 4 Se at 2.42–2.50 Å
Se ×4 at 0.0000 0.2519 0.7500; neighbours 2 Cu at 2.42 Å, 2 Sc at 2.67 Å, 2 Tl at 3.25 Å
Se ×8 at 0.5000 0.0624 0.6178; neighbours 3 Cu at 2.47–2.50 Å, 2 Sc at 2.71 Å, 2 Tl at 3.43 Å
Se ×8 at 0.5000 0.3251 0.5717; neighbours 2 Cu at 2.43 Å, 3 Sc at 2.69–2.76 Å, 1 Tl at 3.27 Å
Volume 226.0 Å³ per formula unit, formation energy −1.088 eV/atom

---

Mo2H2O7
Space group P2_1/m (No. 11), 22 atoms in the conventional cell
Cell: a = 7.307 Å, b = 3.713 Å, c = 9.378 Å, β = 106.56 °
Mo ×2 at 0.1861 0.7500 0.9752; neighbours 6 O at 1.68–2.30 Å
Mo ×2 at 0.1557 0.2500 0.4446; neighbours 6 O at 1.75–2.17 Å
H ×2 at 0.4354 0.2500 0.7154; neighbours 1 O at 0.97 Å
H ×2 at 0.3592 0.2500 0.2840; neighbours 1 O at 0.97 Å
O ×2 at 0.3149 0.2500 0.6371; neighbours 1 H at 0.97 Å, 1 Mo at 1.85 Å
O ×2 at 0.3532 0.7500 0.8833; neighbours 1 Mo at 1.68 Å
O ×2 at 0.0982 0.2500 0.9645; neighbours 3 Mo at 1.96–2.30 Å
O ×2 at 0.3222 0.7500 0.1574; neighbours 1 Mo at 1.71 Å
O ×2 at 0.0904 0.7500 0.4694; neighbours 3 Mo at 1.95–2.17 Å
O ×2 at 0.9722 0.7500 0.7437; neighbours 2 Mo at 1.75–2.29 Å
O ×2 at 0.3809 0.2500 0.3912; neighbours 1 H at 0.97 Å, 1 Mo at 1.85 Å
Volume 122.0 Å³ per formula unit, formation energy −1.596 eV/atom